Relaxed crystal structures (computed, ±5 kJ/mol per atom)

Li3NdAs2
Space group P-3m1 (No. 164), 6 atoms in the conventional cell
Cell: a = 4.260 Å, c = 6.882 Å
Li ×1 at 0.0000 0.0000 0.0000
Li ×2 at 0.6667 0.3333 0.8562
Nd ×1 at 0.0000 0.0000 0.5000
As ×2 at 0.3333 0.6667 0.7561
Volume 108.2 Å³ per formula unit, formation energy -658 kJ/mol

Li2NdAs2
Space group P-3m1 (No. 164), 5 atoms in the conventional cell
Cell: a = 4.237 Å, c = 6.896 Å
Li ×2 at 0.3333 0.6667 0.8764
Nd ×1 at 0.0000 0.0000 0.5000
As ×2 at 0.3333 0.6667 0.2587
Volume 107.2 Å³ per formula unit, formation energy -476 kJ/mol

LiNi2As
Space group Fm-3m (No. 225), 16 atoms in the conventional cell
Cell: a = 5.652 Å
Li ×4 at 0.5000 0.0000 0.5000
Ni ×8 at 0.7500 0.2500 0.7500
As ×4 at 0.0000 0.0000 0.5000
Volume 45.1 Å³ per formula unit, formation energy -149 kJ/mol

Li5Ni9As7
Space group P-6 (No. 174), 21 atoms in the conventional cell
Cell: a = 9.359 Å, c = 3.743 Å
Li ×3 at 0.4339 0.8820 0.5000
Li ×1 at 0.0000 0.0000 0.0000
Li ×1 at 0.6667 0.3333 0.5000
Ni ×3 at 0.9420 0.7088 0.5000
Ni ×3 at 0.1621 0.7850 0.0000
Ni ×3 at 0.3801 0.0942 0.0000
As ×3 at 0.6282 0.0900 0.0000
As ×1 at 0.3333 0.6667 0.0000
As ×3 at 0.2026 0.9539 0.5000
Volume 284.0 Å³ per formula unit, formation energy -1063 kJ/mol

LiNiAsO4
Space group Pnma (No. 62), 28 atoms in the conventional cell
Cell: a = 10.244 Å, b = 5.883 Å, c = 4.833 Å
Li ×4 at 0.0000 0.5000 0.5000
Ni ×4 at 0.7282 0.7500 0.4933
As ×4 at 0.4059 0.7500 0.5661
O ×4 at 0.9040 0.7500 0.2787
O ×4 at 0.9431 0.2500 0.2050
O ×8 at 0.3302 0.9715 0.7263
Volume 72.8 Å³ per formula unit, formation energy -1173 kJ/mol

LiNiAsO4
Space group Imma (No. 74), 28 atoms in the conventional cell
Cell: a = 5.651 Å, b = 5.845 Å, c = 8.046 Å
Li ×4 at 0.7500 0.2500 0.2500
Ni ×4 at 0.0000 0.5000 0.0000
As ×4 at 0.0000 0.7500 0.3701
O ×8 at 0.7561 0.7500 0.4961
O ×8 at 0.5000 0.4895 0.7540
Volume 66.4 Å³ per formula unit, formation energy -1175 kJ/mol

Li8AsO3
Space group P1 (No. 1), 12 atoms in the conventional cell
Cell: a = 4.992 Å, b = 5.202 Å, c = 5.305 Å, α = 78.96 °, β = 88.80 °, γ = 83.38 °
Li ×1 at 0.1735 0.1424 0.5565
Li ×1 at 0.3114 0.6552 0.2932
Li ×1 at 0.8352 0.4513 0.1995
Li ×1 at 0.5397 0.8470 0.8482
Li ×1 at 0.7186 0.4279 0.7299
Li ×1 at 0.8075 0.8292 0.4398
Li ×1 at 0.4478 0.1526 0.1712
Li ×1 at 0.2240 0.6149 0.7469
As ×1 at 0.9791 0.0050 0.9952
O ×1 at 0.5042 0.5013 0.0199
O ×1 at 0.0112 0.4941 0.4980
O ×1 at 0.4478 0.8793 0.5017
Volume 134.3 Å³ per formula unit, formation energy -1767 kJ/mol

Li3AsO4
Space group Pmn2_1 (No. 31), 16 atoms in the conventional cell
Cell: a = 6.225 Å, b = 5.348 Å, c = 4.925 Å
Li ×2 at 0.0000 0.6660 0.0050
Li ×4 at 0.7478 0.1690 0.0050
As ×2 at 0.0000 0.3295 0.4973
O ×2 at 0.5000 0.6754 0.6554
O ×4 at 0.7216 0.8195 0.1093
O ×2 at 0.5000 0.3723 0.1068
Volume 82.0 Å³ per formula unit, formation energy -1707 kJ/mol